Relaxed crystal structure (calculated, ±3 kJ/mol per atom)

### Ca3Cu3As4O16
Space group P2_1/c (No. 14), 52 atoms in the conventional cell
Cell: a = 9.056 Å, b = 5.020 Å, c = 16.776 Å, β = 117.09 °
Ca ×4 at 0.6933 0.5346 0.2322; neighbours 9 O at 2.30–3.08 Å
Ca ×2 at 0.0000 0.5000 0.5000; neighbours 6 O at 2.28–2.41 Å
Cu ×4 at 0.7935 0.4731 0.6195; neighbours 5 O at 1.90–2.22 Å
Cu ×2 at 0.5000 0.0000 0.5000; neighbours 4 O at 1.93–1.95 Å
As ×4 at 0.9604 0.0151 0.3408; neighbours 4 O at 1.65–1.70 Å
As ×4 at 0.5638 0.4889 0.4059; neighbours 4 O at 1.65–1.72 Å
O ×4 at 0.1899 0.4560 0.2652; neighbours 1 As at 1.70 Å, 1 Cu at 1.90 Å, 2 Ca at 2.36–3.08 Å
O ×4 at 0.2535 0.9331 0.0045; neighbours 1 As at 1.68 Å, 1 Cu at 1.94 Å, 1 Ca at 2.29 Å
O ×4 at 0.5612 0.3805 0.3125; neighbours 1 As at 1.65 Å, 2 Ca at 2.30–2.70 Å
O ×4 at 0.8539 0.4133 0.1490; neighbours 1 As at 1.69 Å, 1 Cu at 2.01 Å, 1 Ca at 2.51 Å
O ×4 at 0.4987 0.6927 0.8989; neighbours 1 As at 1.69 Å, 1 Cu at 1.95 Å, 1 Ca at 2.38 Å
O ×4 at 0.8948 0.6484 0.9042; neighbours 1 As at 1.65 Å, 2 Ca at 2.28–3.06 Å
O ×4 at 0.4192 0.3026 0.4212; neighbours 1 As at 1.72 Å, 2 Cu at 1.93–2.06 Å, 1 Ca at 2.66 Å
O ×4 at 0.0341 0.6518 0.6436; neighbours 1 As at 1.69 Å, 1 Cu at 2.22 Å, 2 Ca at 2.41–2.57 Å
Volume 339.5 Å³ per formula unit, formation energy -4868 kJ/mol